## Crystal structures (computed, ±6 kJ/mol per atom)

PuAg3
Space group Fm-3m (No. 225), 16 atoms in the conventional cell
Cell: a = 6.946 Å
Pu ×4 at 0.0000 0.0000 0.0000
Ag ×8 at 0.2500 0.7500 0.7500
Ag ×4 at 0.0000 0.5000 0.0000
Volume 83.8 Å³ per formula unit, formation energy 13 kJ/mol

CaOsO3
Space group Pnma (No. 62), 20 atoms in the conventional cell
Cell: a = 5.572 Å, b = 7.667 Å, c = 5.340 Å
Ca ×4 at 0.9408 0.2500 0.5164
Os ×4 at 0.5000 0.0000 0.5000
O ×8 at 0.7007 0.0498 0.8042
O ×4 at 0.0310 0.2500 0.0991
Volume 57.0 Å³ per formula unit, formation energy −935 kJ/mol

Ni6GaSi2
Space group Pm (No. 6), 36 atoms in the conventional cell
Cell: a = 4.972 Å, b = 3.733 Å, c = 21.430 Å, β = 90.58 °
Ga ×1 at 0.3036 0.0000 0.2966
Ga ×1 at 0.2952 0.0000 0.6298
Ga ×1 at 0.2906 0.0000 0.9622
Ga ×1 at 0.8012 0.0000 0.2039
Si ×1 at 0.7937 0.0000 0.5391
Si ×1 at 0.7889 0.0000 0.8709
Si ×1 at 0.6910 0.5000 0.0346
Si ×1 at 0.7008 0.5000 0.3706
Si ×1 at 0.6956 0.5000 0.7030
Si ×1 at 0.1938 0.5000 0.1305
Si ×1 at 0.2159 0.5000 0.4639
Si ×1 at 0.2100 0.5000 0.7959
Ni ×1 at 0.4522 0.0000 0.0705
Ni ×1 at 0.4628 0.0000 0.4060
Ni ×1 at 0.4573 0.0000 0.7381
Ni ×1 at 0.9526 0.0000 0.0938
Ni ×1 at 0.9607 0.0000 0.4335
Ni ×1 at 0.9552 0.0000 0.7648
Ni ×1 at 0.5659 0.5000 0.2617
Ni ×1 at 0.5593 0.5000 0.5944
Ni ×1 at 0.5532 0.5000 0.9262
Ni ×1 at 0.0645 0.5000 0.2388
Ni ×1 at 0.0499 0.5000 0.5680
Ni ×1 at 0.0448 0.5000 0.9000
Ni ×1 at 0.3255 0.0000 0.1842
Ni ×1 at 0.3379 0.0000 0.5193
Ni ×1 at 0.3320 0.0000 0.8514
Ni ×1 at 0.8292 0.0000 0.3171
Ni ×1 at 0.8213 0.0000 0.6478
Ni ×1 at 0.8166 0.0000 0.9791
Ni ×1 at 0.6588 0.5000 0.1415
Ni ×1 at 0.6773 0.5000 0.4792
Ni ×1 at 0.6722 0.5000 0.8113
Ni ×1 at 0.1533 0.5000 0.0231
Ni ×1 at 0.1618 0.5000 0.3586
Ni ×1 at 0.1554 0.5000 0.6904
Volume 99.4 Å³ per formula unit, formation energy −435 kJ/mol

BaCeSn2S6
Space group Pmc2_1 (No. 26), 40 atoms in the conventional cell
Cell: a = 3.998 Å, b = 19.962 Å, c = 11.884 Å
Ba ×2 at 0.0000 0.9202 0.3176
Ba ×2 at 0.0000 0.6365 0.7526
Ce ×2 at 0.0000 0.8785 0.6830
Ce ×2 at 0.0000 0.4196 0.8735
Sn ×2 at 0.0000 0.7469 0.0960
Sn ×2 at 0.5000 0.9097 0.9936
Sn ×2 at 0.5000 0.7501 0.5027
Sn ×2 at 0.5000 0.4227 0.5504
S ×2 at 0.0000 0.9851 0.0591
S ×2 at 0.0000 0.8343 0.9214
S ×2 at 0.0000 0.4908 0.5990
S ×2 at 0.0000 0.2581 0.8811
S ×2 at 0.5000 0.9582 0.7974
S ×2 at 0.5000 0.8774 0.5041
S ×2 at 0.5000 0.8398 0.1664
S ×2 at 0.5000 0.7672 0.7055
S ×2 at 0.5000 0.6832 0.9512
S ×2 at 0.5000 0.6261 0.5382
S ×2 at 0.5000 0.5248 0.8535
S ×2 at 0.5000 0.3609 0.7315
Volume 237.1 Å³ per formula unit, formation energy −1394 kJ/mol